Reactions of solids, 0 K (computed, machine-learned potential)

Li2O + 3 Ag2O ⟶ 2 LiAg3O2   -54 ± 19 kJ/mol
Nb2O5 + 7 Na2O ⟶ 2 Na7NbO6   -386 ± 40 kJ/mol
3 RbF + YbF3 ⟶ Rb3YbF6   -7 ± 7 kJ/mol
WO3 + Tm2O3 ⟶ Tm2WO6   -124 ± 14 kJ/mol
2 AsF5 + SrF2 ⟶ SrAs2F12   -124 ± 10 kJ/mol
CeN + NdN ⟶ CeNdN2   -1 ± 13 kJ/mol
AgI + 2 TlI ⟶ Tl2AgI3   -10 ± 4 kJ/mol
NaF + ErF3 ⟶ NaErF4   -13 ± 4 kJ/mol
Au2O3 + 2 La2O3 ⟶ La4Au2O9   -204 ± 20 kJ/mol
3 BaF2 + 2 InF3 ⟶ Ba3In2F12   -102 ± 12 kJ/mol


3 Li2O + 2 ScF3 = 6 LiF + Sc2O3
Formation energies (kJ/mol): Li2O -601.0; ScF3 -1652.7; LiF -619.8; Sc2O3 -1922.5.
ΔE = 6×(-619.8) + 1×(-1922.5) − 3×(-601.0) − 2×(-1652.7) ≈ -533 ± 30 kJ/mol

3 Na2S + 2 ScBr3 = 6 NaBr + Sc2S3
Formation energies (kJ/mol): Na2S -371.7; ScBr3 -711.1; NaBr -355.1; Sc2S3 -1068.4.
ΔE = 6×(-355.1) + 1×(-1068.4) − 3×(-371.7) − 2×(-711.1) ≈ -662 ± 40 kJ/mol

LiCl + KBr = LiBr + KCl
Formation energies (kJ/mol): LiCl -410; KBr -387; LiBr -345; KCl -437.
ΔE = 1×(-345) + 1×(-437) − 1×(-410) − 1×(-387) = 15 ± 3 kJ/mol

Rb2O + SrCl2 = 2 RbCl + SrO
Formation energies (kJ/mol): Rb2O -324; SrCl2 -837; RbCl -436; SrO -593.
ΔE = 2×(-436) + 1×(-593) − 1×(-324) − 1×(-837) = -304 ± 10 kJ/mol

3 CdCl2 + Al2Se3 = 3 CdSe + 2 AlCl3
Formation energies (kJ/mol): CdCl2 -394.3; Al2Se3 -508.5; CdSe -145.3; AlCl3 -710.7.
ΔE = 3×(-145.3) + 2×(-710.7) − 3×(-394.3) − 1×(-508.5) ≈ -166 ± 40 kJ/mol

6 LiCl + La2Se3 = 3 Li2Se + 2 LaCl3
Formation energies (kJ/mol): LiCl -410.0; La2Se3 -1111.0; Li2Se -420.7; LaCl3 -1075.6.
ΔE = 3×(-420.7) + 2×(-1075.6) − 6×(-410.0) − 1×(-1111.0) ≈ 158 ± 50 kJ/mol

BaO + CdF2 = BaF2 + CdO
Formation energies (kJ/mol): BaO -552.7934; CdF2 -705.4332; BaF2 -1213.9003; CdO -256.8169.
ΔE = 1×(-1213.9003) + 1×(-256.8169) − 1×(-552.7934) − 1×(-705.4332) ≈ -212 ± 8 kJ/mol

2 AgCl + SrS = Ag2S + SrCl2
Formation energies (kJ/mol): AgCl -127; SrS -480; Ag2S -30; SrCl2 -837.
ΔE = 1×(-30) + 1×(-837) − 2×(-127) − 1×(-480) = -133 ± 13 kJ/mol

2 Al2Se3 + 3 HfI4 = 4 AlI3 + 3 HfSe2
Formation energies (kJ/mol): Al2Se3 -508.5; HfI4 -496.3; AlI3 -302.9; HfSe2 -444.5.
ΔE = 4×(-302.9) + 3×(-444.5) − 2×(-508.5) − 3×(-496.3) ≈ -39 ± 70 kJ/mol

Sr3N2 + 3 ZnO = 3 SrO + Zn3N2
Formation energies (kJ/mol): Sr3N2 -286; ZnO -352; SrO -593; Zn3N2 -23.
ΔE = 3×(-593) + 1×(-23) − 1×(-286) − 3×(-352) = -460 ± 40 kJ/mol